Relaxed crystal structures (computed, machine-learned potential, ±1.2 kcal/mol per atom)

Mn3Cr2N4
Space group C2/c (No. 15), 36 atoms in the conventional cell
Cell: a = 9.862 Å, b = 7.123 Å, c = 5.369 Å, β = 90.75 °
Mn ×8 at 0.8856 0.1161 0.9766; neighbours 5 N at 2.08–2.48 Å, 2 Mn at 2.64–2.81 Å, 1 Cr at 2.69 Å
Mn ×4 at 0.0000 0.4037 0.7500; neighbours 6 N at 2.14–2.24 Å, 4 Cr at 2.56–2.68 Å, 2 Mn at 2.64 Å
Cr ×8 at 0.1895 0.6242 0.6095; neighbours 4 N at 1.88–1.96 Å, 1 Cr at 2.46 Å, 3 Mn at 2.56–2.69 Å
N ×8 at 0.8845 0.1658 0.5754; neighbours 2 Cr at 1.93–1.96 Å, 4 Mn at 2.08–2.32 Å
N ×8 at 0.1348 0.5976 0.9412; neighbours 2 Cr at 1.88–1.90 Å, 4 Mn at 2.10–2.48 Å
Volume 94.3 Å³ per formula unit, formation energy -47 kcal/mol

Mn2CrN3
Space group Cmc2_1 (No. 36), 24 atoms in the conventional cell
Cell: a = 9.744 Å, b = 5.658 Å, c = 5.177 Å
Mn ×8 at 0.6633 0.3309 0.5130; neighbours 4 N at 2.05–2.08 Å
Cr ×4 at 0.5000 0.8331 0.5174; neighbours 4 N at 1.78–1.86 Å
N ×8 at 0.6520 0.3179 0.1127; neighbours 1 Cr at 1.78 Å, 3 Mn at 2.05–2.08 Å
N ×4 at 0.5000 0.8656 0.1592; neighbours 2 Cr at 1.86 Å, 2 Mn at 2.08 Å
Volume 71.4 Å³ per formula unit, formation energy -40 kcal/mol